Mixtures of solids and their lowest-energy products at 0 K (computed, from a machine-learned potential)

21 ScCl3 + 11 Lu ⟶ 11 LuCl3 + 3 Sc7Cl10   -1.50 ± 0.8 eV
ZnF2 + RhF3: no products of lower energy found
HoCl3 + Os: no products of lower energy found
Bi2Te3 + CaTe: no products of lower energy found
12 Np2Se5 + 25 Ce2Se3 ⟶ 5 Ce10Se19 + 8 Np3Se5   -5.51 ± 1.2 eV
LiCl + U: no products of lower energy found